Crystal structures (computed, machine-learned potential, ±5 kJ/mol per atom)

Mg2NiH4
Space group Cm (No. 8), 28 atoms in the conventional cell
Cell: a = 6.441 Å, b = 6.449 Å, c = 6.295 Å, β = 90.08 °
Mg ×4 at 0.8115 0.2481 0.7490
Mg ×4 at 0.2459 0.7496 0.2487
Ni ×2 at 0.5042 0.5000 0.0161
Ni ×2 at 0.0076 0.5000 0.4848
H ×2 at 0.2734 0.5000 0.9489
H ×2 at 0.4994 0.5000 0.2635
H ×4 at 0.0818 0.2169 0.9534
H ×2 at 0.9903 0.5000 0.2373
H ×2 at 0.7793 0.5000 0.5619
H ×4 at 0.0845 0.2817 0.5423
Volume 65.4 Å³ per formula unit, formation energy −168 kJ/mol

---

Mg2NiH2
Space group P4_2/mnm (No. 136), 10 atoms in the conventional cell
Cell: a = 4.397 Å, c = 6.295 Å
Mg ×4 at 0.0000 0.5000 0.2500
Ni ×2 at 0.0000 0.0000 0.5000
H ×4 at 0.2434 0.7566 0.5000
Volume 60.9 Å³ per formula unit, formation energy −50 kJ/mol